Relaxed crystal structures (computed, machine-learned potential, ±1.2 kcal/mol per atom)

### MgIn2Nb2O8
Space group P2 (No. 3), 13 atoms in the conventional cell
Cell: a = 5.263 Å, b = 6.093 Å, c = 5.425 Å, β = 91.49 °
Mg ×1 at 0.0000 0.6304 0.0000; neighbours 6 O at 2.02–2.07 Å
Nb ×1 at 0.0000 0.1684 0.0000; neighbours 6 O at 1.88–2.38 Å
Nb ×1 at 0.5000 0.8468 0.0000; neighbours 6 O at 1.91–2.08 Å
In ×1 at 0.0000 0.6756 0.5000; neighbours 6 O at 2.16–2.36 Å
In ×1 at 0.5000 0.2987 0.5000; neighbours 6 O at 2.46–2.88 Å
O ×2 at 0.3094 0.6641 0.7761; neighbours 1 Nb at 1.91 Å, 1 Mg at 2.07 Å, 2 In at 2.18–2.88 Å
O ×2 at 0.0958 0.3836 0.2333; neighbours 1 Nb at 1.88 Å, 1 Mg at 2.02 Å, 2 In at 2.36–2.59 Å
O ×2 at 0.3109 0.0969 0.8430; neighbours 2 Nb at 1.91–2.00 Å, 1 In at 2.46 Å
O ×2 at 0.1784 0.8631 0.2146; neighbours 1 Mg at 2.05 Å, 2 Nb at 2.08–2.38 Å, 1 In at 2.16 Å
Volume 173.9 Å³ per formula unit, formation energy -689 kcal/mol

### MgNd2In
Space group Fm-3m (No. 225), 16 atoms in the conventional cell
Cell: a = 7.645 Å
Nd ×8 at 0.2500 0.2500 0.2500; neighbours 4 In at 3.31 Å, 4 Mg at 3.31 Å, 6 Nd at 3.82 Å
Mg ×4 at 0.0000 0.5000 0.5000; neighbours 8 Nd at 3.31 Å
In ×4 at 0.5000 0.0000 0.0000; neighbours 8 Nd at 3.31 Å
Volume 111.7 Å³ per formula unit, formation energy -37 kcal/mol

### MgNi2InSbO6
Space group P1 (No. 1), 11 atoms in the conventional cell
Cell: a = 5.371 Å, b = 5.440 Å, c = 5.954 Å, α = 64.94 °, β = 69.42 °, γ = 60.73 °
Mg ×1 at 0.9923 0.7840 0.4119; neighbours 5 O at 1.99–2.12 Å
In ×1 at 0.7743 0.6039 0.0215; neighbours 5 O at 2.05–2.29 Å
Ni ×1 at 0.5068 0.4525 0.5826; neighbours 5 O at 1.99–2.23 Å
Ni ×1 at 0.1123 0.0284 0.8198; neighbours 4 O at 1.92–1.97 Å
Sb ×1 at 0.4167 0.2407 0.2053; neighbours 5 O at 2.06–2.28 Å
O ×1 at 0.2348 0.3213 0.5484; neighbours 2 Ni at 1.92–2.01 Å, 1 Sb at 2.06 Å, 1 Mg at 2.12 Å
O ×1 at 0.7510 0.2245 0.3184; neighbours 1 Mg at 2.02 Å, 1 Sb at 2.08 Å, 1 Ni at 2.08 Å, 1 In at 2.10 Å
O ×1 at 0.7126 0.3308 0.8565; neighbours 2 Ni at 1.97–1.99 Å, 1 Sb at 2.16 Å, 1 In at 2.29 Å
O ×1 at 0.6703 0.7730 0.3290; neighbours 1 Mg at 1.99 Å, 1 Ni at 2.10 Å, 1 Sb at 2.14 Å, 1 In at 2.17 Å
O ×1 at 0.0675 0.7472 0.7325; neighbours 2 Ni at 1.95–2.23 Å, 1 Mg at 2.00 Å, 1 In at 2.05 Å
O ×1 at 0.3100 0.7326 0.1006; neighbours 1 Ni at 1.95 Å, 1 Mg at 2.04 Å, 1 In at 2.16 Å, 1 Sb at 2.28 Å
Volume 135.2 Å³ per formula unit, formation energy -395 kcal/mol

### MgIn2O4
Space group Cm (No. 8), 140 atoms in the conventional cell
Cell: a = 10.752 Å, b = 6.318 Å, c = 25.674 Å, β = 98.25 °
Mg ×2 at 0.5034 0.5000 0.9996; neighbours 4 O at 2.01–2.03 Å
Mg ×2 at 0.8770 0.0000 0.1264; neighbours 6 O at 2.09–2.13 Å
Mg ×2 at 0.7751 0.5000 0.3257; neighbours 6 O at 2.10–2.12 Å
Mg ×2 at 0.5749 0.5000 0.2263; neighbours 6 O at 2.09–2.12 Å
Mg ×2 at 0.6751 0.0000 0.5252; neighbours 6 O at 2.10 Å
Mg ×2 at 0.4751 0.0000 0.4254; neighbours 6 O at 2.10–2.11 Å
Mg ×2 at 0.5749 0.5000 0.7247; neighbours 6 O at 2.10 Å
Mg ×2 at 0.8750 0.0000 0.6249; neighbours 6 O at 2.10–2.11 Å
Mg ×2 at 0.9757 0.5000 0.9234; neighbours 6 O at 2.09–2.16 Å
Mg ×2 at 0.7751 0.5000 0.8240; neighbours 6 O at 2.09–2.11 Å
In ×2 at 0.3438 0.0000 0.0490; neighbours 4 O at 2.04–2.07 Å
In ×2 at 0.6739 0.0000 0.0230; neighbours 6 O at 2.14–2.19 Å
In ×4 at 0.6221 0.7456 0.1260; neighbours 6 O at 2.13–2.17 Å
In ×2 at 0.7461 0.0000 0.2511; neighbours 4 O at 2.06–2.07 Å
In ×4 at 0.5251 0.2500 0.3257; neighbours 6 O at 2.14–2.16 Å
In ×2 at 0.7036 0.5000 0.5990; neighbours 4 O at 2.06 Å
In ×2 at 0.6466 0.5000 0.4515; neighbours 4 O at 2.05 Å
In ×2 at 0.0465 0.5000 0.6510; neighbours 4 O at 2.05 Å
In ×2 at 0.4030 0.0000 0.2001; neighbours 4 O at 2.05 Å
In ×4 at 0.9251 0.2500 0.5252; neighbours 6 O at 2.14–2.16 Å
In ×2 at 0.8036 0.0000 0.3994; neighbours 4 O at 2.06 Å
In ×4 at 0.8252 0.7504 0.7247; neighbours 6 O at 2.14–2.16 Å
In ×2 at 0.9475 0.0000 0.8512; neighbours 4 O at 2.05–2.07 Å
In ×4 at 0.7260 0.2504 0.9238; neighbours 6 O at 2.14–2.17 Å
In ×2 at 0.1036 0.5000 0.7982; neighbours 4 O at 2.05 Å
O ×4 at 0.2718 0.2709 0.0783; neighbours 3 In at 2.06–2.19 Å, 1 Mg at 2.12 Å
O ×2 at 0.7234 0.0000 0.1696; neighbours 3 In at 2.07–2.16 Å, 1 Mg at 2.12 Å
O ×2 at 0.5341 0.0000 0.0773; neighbours 4 In at 2.07–2.19 Å
O ×2 at 0.2120 0.0000 0.1757; neighbours 3 In at 2.06–2.15 Å, 1 Mg at 2.10 Å
O ×4 at 0.6705 0.2729 0.2770; neighbours 2 In at 2.06–2.14 Å, 2 Mg at 2.10–2.12 Å
O ×2 at 0.5247 0.5000 0.0795; neighbours 2 Mg at 2.03–2.13 Å, 2 In at 2.14 Å
O ×4 at 0.4781 0.2740 0.1749; neighbours 2 In at 2.05–2.13 Å, 2 Mg at 2.09–2.12 Å
O ×2 at 0.6261 0.5000 0.3702; neighbours 3 In at 2.07–2.15 Å, 1 Mg at 2.10 Å
O ×2 at 0.9371 0.0000 0.2762; neighbours 3 In at 2.06–2.16 Å, 1 Mg at 2.09 Å
O ×2 at 0.6124 0.0000 0.3748; neighbours 3 In at 2.06–2.15 Å, 1 Mg at 2.10 Å
O ×4 at 0.0705 0.2735 0.4766; neighbours 2 In at 2.05–2.14 Å, 2 Mg at 2.11 Å
O ×2 at 0.4239 0.0000 0.2810; neighbours 3 In at 2.06–2.15 Å, 1 Mg at 2.10 Å
O ×4 at 0.8794 0.2734 0.3739; neighbours 2 In at 2.06–2.14 Å, 2 Mg at 2.11 Å
O ×2 at 0.0261 0.5000 0.5698; neighbours 3 In at 2.06–2.15 Å, 1 Mg at 2.10 Å
O ×2 at 0.8378 0.5000 0.4757; neighbours 3 In at 2.06–2.16 Å, 1 Mg at 2.10 Å
O ×2 at 0.5125 0.5000 0.5743; neighbours 3 In at 2.06–2.15 Å, 1 Mg at 2.10 Å
O ×4 at 0.4705 0.2736 0.6761; neighbours 2 In at 2.05–2.14 Å, 2 Mg at 2.11 Å
O ×2 at 0.8240 0.0000 0.4803; neighbours 3 In at 2.06–2.15 Å, 1 Mg at 2.10 Å
O ×4 at 0.7793 0.7733 0.5734; neighbours 2 In at 2.06–2.14 Å, 2 Mg at 2.11 Å
O ×2 at 0.9261 0.0000 0.7697; neighbours 3 In at 2.07–2.15 Å, 1 Mg at 2.10 Å
O ×2 at 0.7377 0.0000 0.6752; neighbours 3 In at 2.06–2.15 Å, 1 Mg at 2.10 Å
O ×2 at 0.9126 0.5000 0.7736; neighbours 3 In at 2.06–2.15 Å, 1 Mg at 2.10 Å
O ×4 at 0.8709 0.2747 0.8752; neighbours 2 In at 2.05–2.14 Å, 2 Mg at 2.10 Å
O ×2 at 0.7241 0.5000 0.6799; neighbours 3 In at 2.06–2.16 Å, 1 Mg at 2.10 Å
O ×4 at 0.6792 0.2733 0.7728; neighbours 2 In at 2.05–2.14 Å, 2 Mg at 2.11 Å
O ×2 at 0.8284 0.5000 0.9690; neighbours 3 In at 2.04–2.16 Å, 1 Mg at 2.10 Å
O ×2 at 0.6390 0.5000 0.8744; neighbours 3 In at 2.06–2.15 Å, 1 Mg at 2.09 Å
O ×2 at 0.3186 0.5000 0.9730; neighbours 1 Mg at 2.01 Å, 3 In at 2.16–2.17 Å
O ×2 at 0.1246 0.5000 0.8793; neighbours 3 In at 2.06–2.15 Å, 1 Mg at 2.09 Å
O ×4 at 0.0793 0.2637 0.9726; neighbours 2 Mg at 2.02–2.16 Å, 2 In at 2.14–2.15 Å
Volume 86.3 Å³ per formula unit, formation energy -360 kcal/mol


Relaxed crystal structures (±0.7 kcal/mol per atom)

### MgInO3
Space group P1 (No. 1), 5 atoms in the conventional cell
Cell: a = 3.593 Å, b = 3.619 Å, c = 4.902 Å, α = 97.83 °, β = 96.90 °, γ = 90.09 °
Mg ×1; neighbours 5 O at 1.96–2.20 Å
In ×1; neighbours 5 O at 2.05–2.21 Å
O ×1; neighbours 2 In at 2.05–2.08 Å, 1 Mg at 2.06 Å
O ×1; neighbours 2 Mg at 1.96–1.98 Å, 1 In at 2.21 Å
O ×1; neighbours 2 Mg at 2.02–2.20 Å, 2 In at 2.06–2.21 Å
Volume 62.7 Å³ per formula unit, formation energy -206 kcal/mol

### RbMgInW2O8
Space group P1 (No. 1), 13 atoms in the conventional cell
Cell: a = 5.606 Å, b = 5.997 Å, c = 7.492 Å, α = 81.11 °, β = 88.21 °, γ = 62.95 °
Rb ×1; neighbours 10 O at 2.85–3.64 Å
Mg ×1; neighbours 5 O at 1.93–2.06 Å
In ×1; neighbours 7 O at 2.06–2.95 Å
W ×1; neighbours 4 O at 1.79–1.95 Å
W ×1; neighbours 4 O at 1.77 Å
O ×1; neighbours 1 W at 1.78 Å, 1 In at 2.20 Å, 1 Rb at 2.85 Å
O ×1; neighbours 1 W at 1.78 Å, 1 In at 2.24 Å, 1 Rb at 3.04 Å
O ×1; neighbours 1 W at 1.78 Å, 1 In at 2.17 Å, 1 Rb at 3.14 Å
O ×1; neighbours 1 W at 1.93 Å, 1 Mg at 1.99 Å, 1 In at 2.06 Å, 1 Rb at 2.87 Å
O ×1; neighbours 1 W at 1.79 Å, 1 Mg at 1.93 Å, 1 In at 2.95 Å, 1 Rb at 3.15 Å
O ×1; neighbours 1 W at 1.77 Å, 1 Mg at 2.01 Å, 3 Rb at 3.18–3.64 Å
O ×1; neighbours 1 W at 1.83 Å, 1 Mg at 2.02 Å, 1 In at 2.38 Å, 1 Rb at 3.63 Å
O ×1; neighbours 1 W at 1.95 Å, 1 Mg at 2.06 Å, 1 In at 2.08 Å, 1 Rb at 2.93 Å
Volume 221.4 Å³ per formula unit, formation energy -634 kcal/mol